Relaxed crystal structures (computed, ±0.05 eV per atom)

Na3MgTi2P2O10F
Space group P1 (No. 1), 19 atoms in the conventional cell
Cell: a = 6.564 Å, b = 6.571 Å, c = 6.674 Å, α = 116.21 °, β = 117.18 °, γ = 91.57 °
Na ×1 at 0.2358 0.2756 0.9702
Na ×1 at 0.2551 0.7693 0.0148
Na ×1 at 0.7209 0.2852 0.0020
Mg ×1 at 0.6750 0.7113 0.9425
Ti ×1 at 0.7827 0.8264 0.5821
Ti ×1 at 0.1970 0.2376 0.4111
P ×1 at 0.2388 0.7703 0.5035
P ×1 at 0.7319 0.2848 0.5056
O ×1 at 0.1498 0.5031 0.3100
O ×1 at 0.5150 0.8459 0.6929
O ×1 at 0.1388 0.8511 0.6839
O ×1 at 0.6674 0.7236 0.2461
O ×1 at 0.1725 0.8903 0.3418
O ×1 at 0.8166 0.1827 0.6864
O ×1 at 0.3948 0.4201 0.7564
O ×1 at 0.8528 0.2262 0.3477
O ×1 at 0.4617 0.1934 0.3098
O ×1 at 0.8054 0.5579 0.6935
F ×1 at 0.9725 0.0149 0.9997
Volume 220.1 Å³ per formula unit, formation energy -53.08 eV per formula unit

Dy3Ni13B2
Space group P6/mmm (No. 191), 18 atoms in the conventional cell
Cell: a = 4.920 Å, c = 10.870 Å
Dy ×1 at 0.0000 0.0000 0.0000
Dy ×2 at 0.0000 0.0000 0.3286
Ni ×3 at 0.0000 0.5000 0.5000
Ni ×4 at 0.6667 0.3333 0.3187
Ni ×6 at 0.0000 0.5000 0.1336
B ×2 at 0.6667 0.3333 0.0000
Volume 227.9 Å³ per formula unit, formation energy -7.50 eV per formula unit
Same arrangement of atoms: Ho3Ni13B2, Sm3Ni13B2, Er3Ni13B2, Pr3Co13B2

PrCo2B2C
Space group I4/mmm (No. 139), 12 atoms in the conventional cell
Cell: a = 3.636 Å, c = 10.198 Å
Pr ×2 at 0.5000 0.5000 0.5000
Co ×4 at 0.0000 0.5000 0.2500
B ×4 at 0.5000 0.5000 0.1472
C ×2 at 0.0000 0.0000 0.5000
Volume 67.4 Å³ per formula unit, formation energy -2.33 eV per formula unit
Same arrangement of atoms: YRh2B2C, NdRh2B2C, GdRh2B2C, CeNi2B2C

---

Relaxed crystal structures (±0.07 eV per atom)

### Cd4U12H6C4O51
Space group P-1 (No. 2), 77 atoms in the conventional cell
Cell: a = 7.007 Å, b = 11.682 Å, c = 14.292 Å, α = 72.00 °, β = 81.85 °, γ = 89.76 °
U ×2 at 0.3802 0.0801 0.2985; neighbours 7 O at 1.79–3.25 Å
U ×2 at 0.8706 0.2787 0.2757; neighbours 7 O at 1.82–2.40 Å
U ×2 at 0.8685 0.8976 0.2840; neighbours 7 O at 1.79–2.46 Å
U ×2 at 0.3722 0.7832 0.2664; neighbours 7 O at 1.80–2.36 Å
U ×2 at 0.8830 0.5948 0.2605; neighbours 6 O at 1.99–2.27 Å
U ×2 at 0.3746 0.4018 0.2625; neighbours 7 O at 1.83–2.36 Å
Cd ×2 at 0.6143 0.2985 0.0502; neighbours 6 O at 2.19–2.47 Å
Cd ×2 at 0.0010 0.6424 0.4996; neighbours 6 O at 2.24–2.34 Å
H ×2 at 0.6694 0.8961 0.9584; neighbours 1 C at 1.08 Å
H ×2 at 0.8810 0.8993 0.0129; neighbours 1 C at 1.09 Å
H ×2 at 0.8903 0.8486 0.9082; neighbours 1 C at 1.09 Å
C ×2 at 0.7595 0.7236 0.0419; neighbours 2 O at 1.25–1.29 Å, 1 C at 1.49 Å
C ×2 at 0.8006 0.8506 0.9767; neighbours 3 H at 1.08 Å, 1 C at 1.49 Å
O ×2 at 0.8756 0.2593 0.4069; neighbours 1 U at 1.82 Å, 1 Cd at 2.27 Å
O ×2 at 0.2951 0.6972 0.3969; neighbours 1 U at 1.83 Å, 1 Cd at 2.32 Å
O ×2 at 0.4882 0.1305 0.1656; neighbours 1 U at 1.85 Å, 1 Cd at 2.23 Å
O ×2 at 0.8927 0.6735 0.0929; neighbours 1 C at 1.29 Å, 1 U at 2.27 Å
O ×2 at 0.1883 0.2374 0.2684; neighbours 3 U at 2.24–2.30 Å
O ×2 at 0.5485 0.2392 0.3054; neighbours 3 U at 2.22–2.26 Å
O ×2 at 0.2909 0.3930 0.3917; neighbours 1 U at 1.83 Å, 1 Cd at 2.34 Å
O ×2 at 0.8583 0.2978 0.1431; neighbours 1 U at 1.85 Å, 1 Cd at 2.31 Å
O ×2 at 0.4526 0.4197 0.1292; neighbours 1 U at 1.85 Å, 1 Cd at 2.27 Å
O ×2 at 0.8153 0.4839 0.9622; neighbours 1 Cd at 2.47 Å
O ×2 at 0.0625 0.4613 0.2349; neighbours 3 U at 2.09–2.39 Å
O ×2 at 0.2912 0.0334 0.4289; neighbours 1 U at 1.79 Å
O ×2 at 0.3768 0.6051 0.2300; neighbours 2 U at 2.27–2.29 Å
O ×2 at 0.8670 0.9720 0.1539; neighbours 1 U at 1.79 Å
O ×2 at 0.6068 0.6655 0.0476; neighbours 1 C at 1.25 Å, 1 Cd at 2.19 Å
O ×2 at 0.8428 0.0786 0.3017; neighbours 3 U at 2.21–3.25 Å
O ×2 at 0.8022 0.1698 0.9675; neighbours 1 Cd at 2.46 Å
O ×2 at 0.6940 0.4566 0.2705; neighbours 3 U at 2.05–2.40 Å
O ×2 at 0.9196 0.5369 0.4032; neighbours 1 U at 1.99 Å, 2 Cd at 2.24 Å
O ×2 at 0.4434 0.8570 0.1352; neighbours 1 U at 1.80 Å
O ×2 at 0.0600 0.7434 0.2466; neighbours 3 U at 2.08–2.39 Å
O ×2 at 0.1876 0.9453 0.2744; neighbours 3 U at 2.21–2.31 Å
O ×2 at 0.5463 0.9157 0.3101; neighbours 3 U at 2.22–2.26 Å
O ×2 at 0.8711 0.8151 0.4151; neighbours 1 U at 1.83 Å, 1 Cd at 2.27 Å
O ×2 at 0.6920 0.7208 0.2745; neighbours 3 U at 2.02–2.46 Å
O ×1 at 0.5000 0.5000 0.5000
Volume 1100.3 Å³ per formula unit, formation energy -153.71 eV per formula unit

### Cs2NaTbCl6
Space group Fm-3m (No. 225), 40 atoms in the conventional cell
Cell: a = 10.660 Å
Cs ×8 at 0.2500 0.7500 0.7500; neighbours 12 Cl at 3.77 Å
Na ×4 at 0.5000 0.5000 0.0000; neighbours 6 Cl at 2.70 Å
Tb ×4 at 0.5000 0.5000 0.5000; neighbours 6 Cl at 2.63 Å
Cl ×24 at 0.7464 0.0000 0.0000; neighbours 1 Tb at 2.63 Å, 1 Na at 2.70 Å, 4 Cs at 3.77 Å
Volume 302.9 Å³ per formula unit, formation energy -24.86 eV per formula unit

### PrN3O9
Space group R-3c (No. 167), 312 atoms in the conventional cell
Cell: a = 17.228 Å, c = 14.442 Å
Pr ×6 at 0.3333 0.6667 0.6667; neighbours 12 O at 2.55–2.62 Å
Pr ×18 at 0.0000 0.5348 0.7500; neighbours 12 O at 2.55–2.92 Å
N ×36 at 0.1302 0.7342 0.7512; neighbours 3 O at 1.24–1.27 Å
N ×36 at 0.8195 0.3761 0.7049; neighbours 3 O at 1.23–1.29 Å
O ×36 at 0.0876 0.6975 0.6770; neighbours 1 N at 1.27 Å, 2 Pr at 2.65–2.92 Å
O ×36 at 0.1088 0.6888 0.8231; neighbours 1 N at 1.24 Å, 1 Pr at 2.59 Å
O ×36 at 0.1921 0.8130 0.7488; neighbours 1 N at 1.24 Å, 1 Pr at 2.55 Å
O ×36 at 0.8288 0.4227 0.7781; neighbours 1 N at 1.29 Å, 2 Pr at 2.55–2.63 Å
O ×36 at 0.4126 0.6430 0.0236; neighbours 1 N at 1.23 Å, 1 Pr at 2.62 Å
O ×36 at 0.8853 0.4014 0.6545; neighbours 1 N at 1.23 Å, 1 Pr at 2.56 Å
Volume 154.7 Å³ per formula unit, formation energy -13.20 eV per formula unit

### Rb3AsF6
Space group R3m (No. 160), 30 atoms in the conventional cell
Cell: a = 10.783 Å, c = 9.779 Å
Rb ×9 at 0.8443 0.6887 0.1835; neighbours 6 F at 2.67–3.23 Å
As ×3 at 0.0000 0.0000 0.9985; neighbours 3 F at 1.81 Å
F ×9 at 0.4385 0.2192 0.4282; neighbours 3 Rb at 2.67–2.75 Å
F ×9 at 0.4893 0.7446 0.5550; neighbours 1 As at 1.81 Å, 3 Rb at 2.90–3.23 Å
Volume 328.3 Å³ per formula unit, formation energy -25.65 eV per formula unit

### ZrC
Space group Fm-3m (No. 225), 8 atoms in the conventional cell
Cell: a = 4.686 Å
Zr ×4 at 0.5000 0.0000 0.5000; neighbours 6 C at 2.34 Å, 12 Zr at 3.31 Å
C ×4 at 0.0000 0.5000 0.0000; neighbours 6 Zr at 2.34 Å
Volume 25.7 Å³ per formula unit, formation energy -2.05 eV per formula unit

### BaRhIn2
Space group Cmcm (No. 63), 16 atoms in the conventional cell
Cell: a = 4.437 Å, b = 11.326 Å, c = 7.967 Å
Ba ×4 at 0.0000 0.4467 0.2500; neighbours 5 Rh at 3.06–4.39 Å, 10 In at 3.52–3.65 Å, 4 Ba at 4.16–4.44 Å
In ×8 at 0.5000 0.3365 0.5551; neighbours 3 Rh at 2.77 Å, 3 In at 3.09–3.10 Å, 5 Ba at 3.52–3.65 Å
Rh ×4 at 0.0000 0.2834 0.7500; neighbours 6 In at 2.77 Å, 5 Ba at 3.06–4.39 Å
Volume 100.1 Å³ per formula unit, formation energy -2.18 eV per formula unit

### TbOF
Space group Imma (No. 74), 12 atoms in the conventional cell
Cell: a = 4.276 Å, b = 4.330 Å, c = 11.720 Å
Tb ×4 at 0.5000 0.2500 0.3639; neighbours 3 O at 2.19 Å, 3 F at 2.30–2.42 Å
O ×4 at 0.0000 0.2500 0.3241; neighbours 3 Tb at 2.19 Å
F ×4 at 0.5000 0.2500 0.5708; neighbours 3 Tb at 2.30–2.42 Å
Volume 54.3 Å³ per formula unit, formation energy -11.74 eV per formula unit

### Y3Th
Space group I4/mmm (No. 139), 8 atoms in the conventional cell
Cell: a = 5.083 Å, c = 10.032 Å
Y ×4 at 0.0000 0.5000 0.2500; neighbours 8 Y at 3.57–3.59 Å, 4 Th at 3.57 Å
Y ×2 at 0.0000 0.0000 0.5000; neighbours 8 Y at 3.57 Å, 4 Th at 3.59 Å
Th ×2 at 0.0000 0.0000 0.0000; neighbours 12 Y at 3.57–3.59 Å, 4 Th at 5.08 Å
Volume 129.6 Å³ per formula unit, formation energy 0.14 eV per formula unit